# Relaxed crystal structures (calculated, from a machine-learned potential, ±0.07 eV/atom)

### Th3As4
Space group I-43d (No. 220), 28 atoms in the conventional cell
Cell: a = 8.815 Å
Th ×12 at 0.5000 0.2500 0.6250; neighbours 8 As at 3.01–3.09 Å, 12 Th at 4.12–4.93 Å
As ×16 at 0.3290 0.3290 0.3290; neighbours 6 Th at 3.01–3.09 Å
Volume 171.3 Å³ per formula unit, formation energy -1.541 eV/atom
Same arrangement of atoms: Pa3P4, U3As4

### TiAs2
Space group Pnnm (No. 58), 24 atoms in the conventional cell
Cell: a = 8.895 Å, b = 13.161 Å, c = 3.466 Å
Ti ×4 at 0.6731 0.4927 0.0000; neighbours 8 As at 2.65–2.68 Å, 5 Ti at 3.09–3.62 Å
Ti ×4 at 0.5189 0.7475 0.0000; neighbours 9 As at 2.60–3.02 Å, 4 Ti at 3.47–3.62 Å
As ×4 at 0.4886 0.3999 0.5000; neighbours 6 Ti at 2.60–2.68 Å, 1 As at 2.64 Å
As ×4 at 0.7264 0.8016 0.5000; neighbours 4 Ti at 2.63–2.68 Å, 4 As at 2.70–2.73 Å
As ×4 at 0.1125 0.5578 0.5000; neighbours 3 As at 2.51–2.73 Å, 3 Ti at 2.66–2.69 Å
As ×4 at 0.3340 0.8378 0.5000; neighbours 4 Ti at 2.65–3.02 Å, 2 As at 2.70 Å
Volume 50.7 Å³ per formula unit, formation energy -0.706 eV/atom

### Ti3As
Space group P4_2/n (No. 86), 32 atoms in the conventional cell, origin choice 2
Cell: a = 10.136 Å, c = 5.090 Å
Ti ×8 at 0.3322 0.6443 0.2846; neighbours 2 As at 2.58–2.62 Å, 13 Ti at 2.71–3.87 Å
Ti ×8 at 0.7780 0.6071 0.9647; neighbours 4 As at 2.61–2.64 Å, 12 Ti at 2.84–3.87 Å
Ti ×8 at 0.9317 0.0339 0.2437; neighbours 3 As at 2.55–2.69 Å, 11 Ti at 2.83–3.74 Å
As ×8 at 0.7909 0.5447 0.4626; neighbours 9 Ti at 2.55–2.69 Å
Volume 65.4 Å³ per formula unit, formation energy -0.733 eV/atom
Same arrangement of atoms: Y3Sb, Ti3P, Hf3Ge, Ce3Ge

### TiAs2
Space group P-1 (No. 2), 24 atoms in the conventional cell
Cell: a = 3.604 Å, b = 8.803 Å, c = 13.803 Å, α = 87.83 °, β = 89.47 °, γ = 84.42 °
Ti ×2 at 0.3815 0.4327 0.2785; neighbours 7 As at 2.55–2.92 Å, 4 Ti at 3.47–3.80 Å
Ti ×2 at 0.9439 0.6377 0.0545; neighbours 8 As at 2.59–2.82 Å, 5 Ti at 2.90–3.80 Å
Ti ×2 at 0.5356 0.8374 0.5316; neighbours 8 As at 2.57–2.88 Å, 4 Ti at 2.95–3.60 Å
Ti ×2 at 0.0966 0.0513 0.7918; neighbours 7 As at 2.53–2.70 Å, 3 Ti at 3.52–3.60 Å
As ×2 at 0.4812 0.5924 0.9058; neighbours 1 As at 2.53 Å, 5 Ti at 2.60–2.82 Å
As ×2 at 0.9068 0.6636 0.2511; neighbours 1 As at 2.46 Å, 4 Ti at 2.55–2.92 Å
As ×2 at 0.0274 0.9648 0.3977; neighbours 5 Ti at 2.67–2.83 Å, 1 As at 2.72 Å
As ×2 at 0.6387 0.8598 0.7368; neighbours 4 Ti at 2.58–2.88 Å, 1 As at 2.72 Å
As ×2 at 0.8851 0.1513 0.0726; neighbours 2 As at 2.47–2.53 Å, 2 Ti at 2.53–2.62 Å
As ×2 at 0.8973 0.3618 0.4072; neighbours 1 As at 2.51 Å, 4 Ti at 2.57–2.68 Å
As ×2 at 0.5969 0.1562 0.9105; neighbours 1 As at 2.47 Å, 4 Ti at 2.55–2.70 Å
As ×2 at 0.5599 0.6246 0.4025; neighbours 2 As at 2.46–2.51 Å, 2 Ti at 2.58–2.63 Å
Volume 54.4 Å³ per formula unit, formation energy -0.486 eV/atom

### Ti4As3
Space group I-43d (No. 220), 28 atoms in the conventional cell
Cell: a = 7.652 Å
Ti ×16 at 0.0756 0.9244 0.4244; neighbours 6 As at 2.59–2.71 Å, 11 Ti at 2.91–3.70 Å
As ×12 at 0.0000 0.7500 0.1250; neighbours 8 Ti at 2.59–2.71 Å
Volume 112.0 Å³ per formula unit, formation energy -0.999 eV/atom
Same arrangement of atoms: Tb4Sb3, Ba4As3, Sm4Sn3, Sm4Bi3

### Ti5As3
Space group Pnma (No. 62), 32 atoms in the conventional cell
Cell: a = 9.763 Å, b = 7.755 Å, c = 6.720 Å
Ti ×8 at 0.5617 0.0522 0.3034; neighbours 5 As at 2.49–2.81 Å, 10 Ti at 2.77–3.70 Å
Ti ×4 at 0.7315 0.2500 0.6739; neighbours 6 As at 2.52–2.92 Å, 12 Ti at 2.82–3.88 Å
Ti ×4 at 0.5028 0.2500 0.9713; neighbours 5 As at 2.60–2.64 Å, 10 Ti at 2.77–3.90 Å
Ti ×4 at 0.7909 0.2500 0.1607; neighbours 5 As at 2.48–2.78 Å, 12 Ti at 2.88–3.88 Å
As ×4 at 0.9803 0.2500 0.9141; neighbours 8 Ti at 2.48–2.92 Å
As ×8 at 0.8251 0.0094 0.4307; neighbours 9 Ti at 2.62–2.81 Å
Volume 127.2 Å³ per formula unit, formation energy -0.977 eV/atom

### TiVAs2
Space group P-3m1 (No. 164), 4 atoms in the conventional cell
Cell: a = 3.468 Å, c = 6.309 Å
Ti ×1 at 0.0000 0.0000 0.0000; neighbours 6 As at 2.58 Å, 2 V at 3.15 Å, 6 Ti at 3.47 Å
V ×1 at 0.0000 0.0000 0.5000; neighbours 6 As at 2.52 Å, 2 Ti at 3.15 Å, 6 V at 3.47 Å
As ×2 at 0.3333 0.6667 0.2569; neighbours 3 V at 2.52 Å, 3 Ti at 2.58 Å
Volume 65.7 Å³ per formula unit, formation energy -0.754 eV/atom

### ZrTi3As2
Space group I4mm (No. 107), 12 atoms in the conventional cell
Cell: a = 3.730 Å, c = 14.441 Å
Zr ×2 at 0.5000 0.5000 0.1803; neighbours 5 As at 2.70–2.73 Å, 8 Ti at 3.22–3.35 Å, 4 Zr at 3.73 Å
Ti ×4 at 0.0000 0.5000 0.4984; neighbours 10 Ti at 2.64–3.73 Å, 4 As at 2.66–2.69 Å, 2 Zr at 3.22 Å
Ti ×2 at 0.0000 0.0000 0.3230; neighbours 5 As at 2.71–2.75 Å, 8 Ti at 3.15–3.73 Å, 4 Zr at 3.35 Å
As ×2 at 0.5000 0.5000 0.3672; neighbours 8 Ti at 2.66–2.71 Å, 1 Zr at 2.70 Å
As ×2 at 0.0000 0.0000 0.1326; neighbours 5 Ti at 2.69–2.75 Å, 4 Zr at 2.73 Å
Volume 100.5 Å³ per formula unit, formation energy -0.997 eV/atom